Relaxed crystal structures (calculated, machine-learned potential, ±0.05 eV/atom)

### ErAl3
Space group R-3m (No. 166), 60 atoms in the conventional cell
Cell: a = 5.999 Å, c = 35.705 Å
Er ×3 at 0.0000 0.0000 0.0000
Er ×6 at 0.6667 0.3333 0.2016
Er ×6 at 0.3333 0.6667 0.2667
Al ×18 at 0.1653 0.3307 0.1998
Al ×18 at 0.8473 0.6947 0.2670
Al ×9 at 0.0000 0.5000 0.0000
Volume 74.2 Å³ per formula unit, formation energy -0.482 eV/atom

---

### Er4Al
Space group I4/m (No. 87), 10 atoms in the conventional cell
Cell: a = 8.676 Å, c = 3.602 Å
Er ×8 at 0.5837 0.7731 0.0000
Al ×2 at 0.0000 0.0000 0.0000
Volume 135.6 Å³ per formula unit, formation energy -0.172 eV/atom